# Mixtures of solids and their lowest-energy products at 0 K (calculated, from a machine-learned potential)

Al2Se3 + 2 CuSe → Se + 2 CuAlSe2
Formation energies (kcal/mol): Al2Se3 -121.5; CuSe -10.0; Se 0.0; CuAlSe2 -78.2.
ΔE = 1×(0.0) + 2×(-78.2) − 1×(-121.5) − 2×(-10.0) ≈ -15 ± 8 kcal/mol

DyF3 + PuF4: no products of lower energy found

4 PbCl4 + 2 CCl3 → 3 Cl2 + 2 CCl4 + 4 PbCl2
Formation energies (kcal/mol): PbCl4 -82.7; CCl3 -26.4; Cl2 0.0; CCl4 -33.9; PbCl2 -85.7.
ΔE = 3×(0.0) + 2×(-33.9) + 4×(-85.7) − 4×(-82.7) − 2×(-26.4) ≈ -27 ± 13 kcal/mol

XeF6 + 3 Cu → Xe + 3 CuF2
Formation energies (kcal/mol): XeF6 -80; Cu 0; Xe 0; CuF2 -129.
ΔE = 1×(0) + 3×(-129) − 1×(-80) − 3×(0) = -307 ± 5 kcal/mol

SrS + Gd: no products of lower energy found

Ho2Se3 + In2Se3: no products of lower energy found

TaF5 + 2 RbF → Rb2TaF7
Formation energies (kcal/mol): TaF5 -460; RbF -133; Rb2TaF7 -779.
ΔE = 1×(-779) − 1×(-460) − 2×(-133) = -53 ± 1.7 kcal/mol

PmI3 + SrI2: no products of lower energy found

---

GeF4 + SmF3: no products of lower energy found

Pm2O3 + Nd2O3: no products of lower energy found

3 Nb2O5 + 5 U → Nb + 5 NbO + 5 UO2
Formation energies (kJ/mol): Nb2O5 -1918.8; U 0.0; Nb 0.0; NbO -425.5; UO2 -1090.1.
ΔE = 1×(0.0) + 5×(-425.5) + 5×(-1090.1) − 3×(-1918.8) − 5×(0.0) ≈ -1822 ± 50 kJ/mol

ReO2 + Ac2O3: no products of lower energy found

8 CrI3 + 6 Zr → 5 Cr + 3 CrI2 + 6 ZrI3
Formation energies (kJ/mol): CrI3 -226.8; Zr 0.0; Cr 0.0; CrI2 -168.3; ZrI3 -422.9.
ΔE = 5×(0.0) + 3×(-168.3) + 6×(-422.9) − 8×(-226.8) − 6×(0.0) ≈ -1228 ± 70 kJ/mol

3 PCl5 + 5 Lu → 3 P + 5 LuCl3
Formation energies (kJ/mol): PCl5 -437; Lu 0; P 0; LuCl3 -953.
ΔE = 3×(0) + 5×(-953) − 3×(-437) − 5×(0) = -3454 ± 40 kJ/mol

TaBr5 + TiBr4: no products of lower energy found

BeS + Re: no products of lower energy found

HgCl2 + TmCl3: no products of lower energy found

GeF4 + 4 Cs → Ge + 4 CsF
Formation energies (kJ/mol): GeF4 -1236.2; Cs 0.0; Ge 0.0; CsF -555.3.
ΔE = 1×(0.0) + 4×(-555.3) − 1×(-1236.2) − 4×(0.0) ≈ -985 ± 17 kJ/mol

---

CaF2 + BaF2: no products of lower energy found

PI3 + Ce ⟶ P + CeI3
Formation energies (kJ/mol): PI3 −23.4; Ce 0.0; P 0.0; CeI3 −656.8.
ΔE = 1×(0.0) + 1×(−656.8) − 1×(−23.4) − 1×(0.0) ≈ −633 ± 10 kJ/mol

---

K2Te + Pb: no products of lower energy found

3 SnF2 + 2 Tb → 3 Sn + 2 TbF3
Formation energies (kcal/mol): SnF2 -163; Tb 0; Sn 0; TbF3 -406.
ΔE = 3×(0) + 2×(-406) − 3×(-163) − 2×(0) = -323 ± 5 kcal/mol

PbBr2 + FeBr3: no products of lower energy found

LuI3 + Tc: no products of lower energy found

PCl3 + Pm → P + PmCl3
Formation energies (kcal/mol): PCl3 -76; Pm 0; P 0; PmCl3 -232.
ΔE = 1×(0) + 1×(-232) − 1×(-76) − 1×(0) = -156 ± 2 kcal/mol

Ga2Se3 + Np2Se5: no products of lower energy found

ThI4 + FeI2: no products of lower energy found

GaN + P3N5: no products of lower energy found

2 XeF2 + 2 IrF3 → 2 Xe + IrF4 + IrF6
Formation energies (kcal/mol): XeF2 -36; IrF3 -130; Xe 0; IrF4 -160; IrF6 -211.
ΔE = 2×(0) + 1×(-160) + 1×(-211) − 2×(-36) − 2×(-130) = -39 ± 6 kcal/mol

Sb2O3 + MnO → MnSb2O4
Formation energies (kcal/mol): Sb2O3 -171; MnO -94; MnSb2O4 -271.
ΔE = 1×(-271) − 1×(-171) − 1×(-94) = -6 ± 3 kcal/mol

---

ThF4 + PbF4: no products of lower energy found
La2S3 + NiS: no products of lower energy found
Ta2O5 + As2O5 = 2 TaAsO5   -70 ± 20 kJ/mol
SiI4 + MgI2: no products of lower energy found
12 P2O5 + 40 Nd = 15 NdP + 8 Nd3PO7 + NdPO4   -18948 ± 80 kJ/mol
CeF3 + Dy: no products of lower energy found
Mn3N2 + 2 Ga = GaN + Mn3GaN   -123 ± 60 kJ/mol
GdCl3 + TbCl3: no products of lower energy found
MnO + MoO3 = MnMoO4   -79 ± 10 kJ/mol
3 PtS + 2 Ce = 3 Pt + Ce2S3   -952 ± 30 kJ/mol

---

CoCl2 + Au: no products of lower energy found

TbI3 + BeI2: no products of lower energy found

Tb2O3 + Ru: no products of lower energy found

Re2O7 + Np2O5: no products of lower energy found

Rb2O + UO3 ⟶ Rb2UO4
Formation energies (eV): Rb2O -3.36; UO3 -12.88; Rb2UO4 -20.11.
ΔE = 1×(-20.11) − 1×(-3.36) − 1×(-12.88) = -3.87 ± 0.12 eV

GeI4 + HgI2: no products of lower energy found

IrF4 + LaF3: no products of lower energy found

5 Li3N + 3 Ta ⟶ 8 Li + Ta2N + Li7TaN4
Formation energies (eV): Li3N -1.74; Ta 0.00; Li 0.00; Ta2N -2.98; Li7TaN4 -10.45.
ΔE = 8×(0.00) + 1×(-2.98) + 1×(-10.45) − 5×(-1.74) − 3×(0.00) = -4.73 ± 1.9 eV